## Relaxed crystal structure (computed, machine-learned potential, ±0.7 kcal/mol per atom)

Fe2VO4
Space group Imma (No. 74), 28 atoms in the conventional cell
Cell: a = 5.919 Å, b = 5.920 Å, c = 8.391 Å
V ×4 at 0.2500 0.7500 0.2500; neighbours 6 O at 2.00–2.03 Å
Fe ×4 at 0.0000 0.7500 0.6211; neighbours 4 O at 1.89–1.91 Å
Fe ×4 at 0.5000 0.0000 0.5000; neighbours 6 O at 2.06–2.10 Å
O ×8 at 0.5000 0.0159 0.7497; neighbours 2 Fe at 1.91–2.10 Å, 2 V at 2.03 Å
O ×8 at 0.7424 0.2500 0.5116; neighbours 3 Fe at 1.89–2.06 Å, 1 V at 2.00 Å
Volume 73.5 Å³ per formula unit, formation energy -316 kcal/mol